Crystal structures (calculated, from a machine-learned potential, ±1.2 kcal/mol per atom)

FeHP2O7
Space group P2_1/c (No. 14), 44 atoms in the conventional cell
Cell: a = 4.844 Å, b = 12.783 Å, c = 8.650 Å, β = 114.87 °
Fe ×4 at 0.4093 0.3759 0.5068; neighbours 6 O at 1.91–2.13 Å
P ×4 at 0.7198 0.1719 0.7488; neighbours 4 O at 1.50–1.60 Å
P ×4 at 0.0962 0.4593 0.7548; neighbours 4 O at 1.49–1.57 Å
H ×4 at 0.0616 0.1731 0.4050; neighbours 1 O at 0.99 Å
O ×4 at 0.9813 0.8019 0.1000; neighbours 1 P at 1.53 Å, 1 Fe at 1.96 Å
O ×4 at 0.2147 0.5224 0.3964; neighbours 1 P at 1.54 Å, 2 Fe at 2.10–2.13 Å
O ×4 at 0.5310 0.6461 0.6993; neighbours 1 P at 1.50 Å, 1 Fe at 1.94 Å
O ×4 at 0.2147 0.9304 0.3369; neighbours 2 P at 1.57–1.60 Å
O ×4 at 0.9358 0.9043 0.5960; neighbours 1 H at 0.99 Å, 1 P at 1.53 Å
O ×4 at 0.3215 0.0919 0.2033; neighbours 1 P at 1.49 Å, 1 Fe at 1.96 Å
O ×4 at 0.6411 0.2458 0.1128; neighbours 1 P at 1.50 Å, 1 Fe at 1.91 Å
Volume 121.5 Å³ per formula unit, formation energy -548 kcal/mol

FeH6P3O6
Space group R-3 (No. 148), 96 atoms in the conventional cell
Cell: a = 10.936 Å, c = 9.674 Å
Fe ×3 at 0.6667 0.3333 0.3333; neighbours 6 O at 2.00 Å
Fe ×3 at 0.0000 0.0000 0.5000; neighbours 6 O at 2.00 Å
P ×18 at 0.0123 0.8083 0.2459; neighbours 2 H at 1.39 Å, 2 O at 1.51 Å
H ×18 at 0.6549 0.0041 0.5805; neighbours 1 P at 1.39 Å
H ×18 at 0.8251 0.2286 0.5701; neighbours 1 P at 1.39 Å
O ×18 at 0.6136 0.1631 0.4501; neighbours 1 P at 1.51 Å, 1 Fe at 2.00 Å
O ×18 at 0.9601 0.8334 0.3823; neighbours 1 P at 1.52 Å, 1 Fe at 2.00 Å
Volume 167.0 Å³ per formula unit, formation energy -460 kcal/mol

Fe2H3P3O9
Space group P6_3/m (No. 176), 34 atoms in the conventional cell
Cell: a = 7.952 Å, c = 7.346 Å
Fe ×4 at 0.6667 0.3333 0.4511; neighbours 6 O at 1.92–2.09 Å
P ×6 at 0.0471 0.6942 0.2500; neighbours 1 H at 1.39 Å, 3 O at 1.51–1.54 Å
H ×6 at 0.8464 0.0269 0.2500; neighbours 1 P at 1.39 Å
O ×12 at 0.8346 0.2645 0.9227; neighbours 1 P at 1.51 Å, 1 Fe at 1.92 Å
O ×6 at 0.3867 0.8727 0.7500; neighbours 1 P at 1.54 Å, 2 Fe at 2.09 Å
Volume 201.2 Å³ per formula unit, formation energy -704 kcal/mol

Fe2H4P2O9
Space group P2_1/c (No. 14), 68 atoms in the conventional cell
Cell: a = 6.400 Å, b = 14.090 Å, c = 9.231 Å, β = 127.59 °
Fe ×4 at 0.6846 0.6109 0.9197; neighbours 6 O at 2.01–2.17 Å
Fe ×4 at 0.7916 0.2460 0.3443; neighbours 6 O at 2.05–2.19 Å
P ×4 at 0.8858 0.4152 0.1471; neighbours 4 O at 1.50–1.61 Å
P ×4 at 0.3500 0.3127 0.4212; neighbours 4 O at 1.51–1.61 Å
H ×4 at 0.5203 0.4501 0.6839; neighbours 1 O at 0.98 Å
H ×4 at 0.3380 0.4746 0.7354; neighbours 1 O at 0.97 Å
H ×4 at 0.8549 0.4003 0.5248; neighbours 1 O at 0.97 Å
H ×4 at 0.0483 0.3291 0.6769; neighbours 1 O at 0.97 Å
O ×4 at 0.8214 0.5194 0.1268; neighbours 1 P at 1.50 Å, 1 Fe at 2.01 Å
O ×4 at 0.6938 0.3566 0.1546; neighbours 1 P at 1.52 Å, 2 Fe at 2.13 Å
O ×4 at 0.9265 0.3751 0.0128; neighbours 1 P at 1.52 Å, 2 Fe at 2.11–2.17 Å
O ×4 at 0.1687 0.4061 0.3435; neighbours 2 P at 1.61 Å
O ×4 at 0.1724 0.2312 0.3968; neighbours 1 P at 1.53 Å, 2 Fe at 2.17–2.19 Å
O ×4 at 0.4384 0.2975 0.3027; neighbours 1 P at 1.52 Å, 2 Fe at 2.13–2.17 Å
O ×4 at 0.5702 0.3381 0.6169; neighbours 1 P at 1.51 Å, 1 Fe at 2.05 Å
O ×4 at 0.4553 0.5032 0.7143; neighbours 2 H at 0.97 Å, 1 Fe at 2.16 Å
O ×4 at 0.9801 0.3506 0.5550; neighbours 2 H at 0.97 Å, 1 Fe at 2.13 Å
Volume 164.9 Å³ per formula unit, formation energy -729 kcal/mol

FeHP2O7
Space group P2_1/c (No. 14), 44 atoms in the conventional cell
Cell: a = 7.358 Å, b = 8.242 Å, c = 9.757 Å, β = 124.47 °
Fe ×4 at 0.9554 0.3027 0.4788; neighbours 6 O at 1.93–2.13 Å
P ×4 at 0.4251 0.2826 0.3047; neighbours 4 O at 1.49–1.59 Å
P ×4 at 0.0617 0.4906 0.2392; neighbours 4 O at 1.50–1.59 Å
H ×4 at 0.6140 0.3821 0.0069; neighbours 1 O at 0.98 Å
O ×4 at 0.2707 0.2308 0.1275; neighbours 1 P at 1.50 Å, 1 Fe at 1.94 Å
O ×4 at 0.6414 0.3487 0.3498; neighbours 1 P at 1.49 Å, 1 Fe at 1.94 Å
O ×4 at 0.4588 0.1437 0.4246; neighbours 1 H at 0.98 Å, 1 P at 1.55 Å
O ×4 at 0.3063 0.4217 0.3390; neighbours 2 P at 1.59 Å
O ×4 at 0.9117 0.3776 0.0958; neighbours 1 P at 1.51 Å, 1 Fe at 2.01 Å
O ×4 at 0.0702 0.6598 0.1874; neighbours 1 P at 1.50 Å, 1 Fe at 1.93 Å
O ×4 at 0.0040 0.4969 0.3678; neighbours 1 P at 1.54 Å, 2 Fe at 2.07–2.13 Å
Volume 122.0 Å³ per formula unit, formation energy -547 kcal/mol

Fe3H8P2O12
Space group P2_1/c (No. 14), 50 atoms in the conventional cell
Cell: a = 9.213 Å, b = 4.640 Å, c = 10.501 Å, β = 100.74 °
Fe ×2 at 0.0000 0.5000 0.5000; neighbours 6 O at 2.05–2.17 Å
Fe ×4 at 0.6698 0.4280 0.3274; neighbours 6 O at 2.01–2.32 Å
P ×4 at 0.7622 0.5325 0.0477; neighbours 4 O at 1.53–1.55 Å
H ×4 at 0.9385 0.0651 0.3545; neighbours 1 O at 0.98 Å
H ×4 at 0.9095 0.2872 0.2384; neighbours 1 O at 1.00 Å
H ×4 at 0.6117 0.9416 0.1709; neighbours 1 O at 1.00 Å
H ×4 at 0.5527 0.2157 0.0928; neighbours 1 O at 0.98 Å
O ×4 at 0.8007 0.7106 0.4669; neighbours 1 P at 1.54 Å, 2 Fe at 2.05–2.16 Å
O ×4 at 0.9021 0.3467 0.0911; neighbours 1 P at 1.55 Å, 1 Fe at 2.15 Å
O ×4 at 0.7104 0.6443 0.1699; neighbours 1 P at 1.54 Å, 1 Fe at 2.03 Å
O ×4 at 0.6400 0.1474 0.4658; neighbours 1 P at 1.53 Å, 1 Fe at 2.01 Å
O ×4 at 0.8984 0.2569 0.3304; neighbours 2 H at 0.98–1.00 Å, 2 Fe at 2.17–2.25 Å
O ×4 at 0.5464 0.1116 0.1732; neighbours 2 H at 0.98 Å, 2 Fe at 2.17–2.32 Å
Volume 220.5 Å³ per formula unit, formation energy -965 kcal/mol

Crystal structures (±0.05 eV per atom)

### Fe3H3P2O8
Space group Pc (No. 7), 64 atoms in the conventional cell
Cell: a = 8.041 Å, b = 9.569 Å, c = 12.220 Å, β = 130.65 °
Fe ×2 at 0.4460 0.2513 0.9515; neighbours 2 H at 1.83–1.86 Å, 4 O at 1.89–2.21 Å
Fe ×2 at 0.4004 0.7742 0.9418; neighbours 1 H at 1.71 Å, 4 O at 1.90–2.03 Å
Fe ×2 at 0.8219 0.1399 0.9796; neighbours 2 H at 1.77–1.93 Å, 4 O at 1.90–2.17 Å
Fe ×2 at 0.1020 0.8603 0.9839; neighbours 2 H at 1.81–1.87 Å, 4 O at 1.89–2.21 Å
Fe ×2 at 0.6801 0.6862 0.8299; neighbours 5 O at 1.90–2.29 Å
Fe ×2 at 0.0231 0.3325 0.8726; neighbours 1 H at 1.73 Å, 4 O at 1.90–2.09 Å
P ×2 at 0.3412 0.8654 0.6518; neighbours 4 O at 1.51–1.55 Å
P ×2 at 0.9136 0.1417 0.6401; neighbours 4 O at 1.52–1.55 Å
P ×2 at 0.5059 0.3615 0.7335; neighbours 4 O at 1.51–1.57 Å
P ×2 at 0.9517 0.6321 0.7333; neighbours 4 O at 1.52–1.55 Å
H ×2 at 0.8861 0.9981 0.8997; neighbours 2 Fe at 1.87–1.93 Å
H ×2 at 0.5560 0.1074 0.9175; neighbours 2 Fe at 1.77–1.83 Å
H ×2 at 0.2266 0.9050 0.9075; neighbours 2 Fe at 1.71–1.81 Å
H ×2 at 0.0503 0.5344 0.5512
H ×2 at 0.2905 0.6148 0.4629; neighbours 2 Fe at 1.73–1.86 Å
H ×2 at 0.0568 0.5228 0.0122
O ×2 at 0.5441 0.5156 0.7316; neighbours 1 P at 1.51 Å, 1 Fe at 1.90 Å
O ×2 at 0.9016 0.4783 0.7336; neighbours 1 P at 1.53 Å, 1 Fe at 1.90 Å
O ×2 at 0.4617 0.8196 0.8089; neighbours 1 P at 1.55 Å, 2 Fe at 2.03–2.05 Å
O ×2 at 0.0976 0.1881 0.7990; neighbours 1 P at 1.55 Å, 2 Fe at 1.94–2.21 Å
O ×2 at 0.3636 0.2987 0.5797; neighbours 1 P at 1.55 Å, 2 Fe at 2.02–2.21 Å
O ×2 at 0.7820 0.6928 0.5803; neighbours 1 P at 1.54 Å, 2 Fe at 2.13–2.17 Å
O ×2 at 0.7333 0.2853 0.8314; neighbours 1 P at 1.57 Å, 2 Fe at 2.01–2.09 Å
O ×2 at 0.9325 0.7131 0.8348; neighbours 1 P at 1.55 Å, 2 Fe at 1.98–2.01 Å
O ×2 at 0.9344 0.2212 0.5390; neighbours 1 P at 1.55 Å, 2 Fe at 2.01–2.17 Å
O ×2 at 0.1206 0.7866 0.5458; neighbours 1 P at 1.55 Å, 2 Fe at 2.06–2.09 Å
O ×2 at 0.3087 0.0216 0.6417; neighbours 1 P at 1.51 Å, 1 Fe at 1.89 Å
O ×2 at 0.9399 0.9852 0.6357; neighbours 1 P at 1.52 Å, 1 Fe at 1.90 Å
O ×2 at 0.3876 0.3374 0.7900; neighbours 1 P at 1.51 Å, 1 Fe at 1.89 Å
O ×2 at 0.1830 0.6514 0.7895; neighbours 1 P at 1.52 Å, 1 Fe at 1.91 Å
O ×2 at 0.4942 0.8188 0.6244; neighbours 1 P at 1.54 Å, 2 Fe at 2.00–2.29 Å
O ×2 at 0.6971 0.1816 0.6000; neighbours 1 P at 1.52 Å, 1 Fe at 1.90 Å
Volume 178.3 Å³ per formula unit, formation energy −24.54 eV per formula unit

### Fe3H6P2O11
Space group P1 (No. 1), 88 atoms in the conventional cell
Cell: a = 6.493 Å, b = 10.559 Å, c = 12.204 Å, α = 89.82 °, β = 89.62 °, γ = 89.60 °
Fe: neighbours 5 to 6 O at 1.79–2.56 Å
P: neighbours 1 H at 1.41 Å, 4 O at 1.55–1.72 Å
H: neighbours 0 to 1 P at 1.41 Å, 0 to 1 O at 0.97–1.03 Å
O: neighbours 0 to 1 H at 0.97–1.03 Å, 0 to 2 P at 1.55–1.72 Å, 0 to 2 Fe at 1.79–2.56 Å
Volume 209.2 Å³ per formula unit, formation energy −27.55 eV per formula unit